## Crystal structure (computed, from a machine-learned potential, ±1.2 kcal/mol per atom)

### InH2PO5
Space group P-1 (No. 2), 18 atoms in the conventional cell
Cell: a = 5.414 Å, b = 5.507 Å, c = 6.513 Å, α = 97.53 °, β = 94.64 °, γ = 107.47 °
In ×2 at 0.1394 0.7322 0.2203
P ×2 at 0.7685 0.1240 0.2550
H ×2 at 0.5823 0.6236 0.2126
H ×2 at 0.4040 0.3526 0.2559
O ×2 at 0.1404 0.6591 0.8821
O ×2 at 0.8295 0.8829 0.1571
O ×2 at 0.4724 0.0635 0.2517
O ×2 at 0.0816 0.7700 0.5303
O ×2 at 0.4212 0.5362 0.2660
Volume 91.1 Å³ per formula unit, formation energy -407 kcal/mol